Relaxed crystal structures (computed, ±1.2 kcal/mol per atom)

LiCrP3O9
Space group P2_12_12_1 (No. 19), 56 atoms in the conventional cell
Cell: a = 5.595 Å, b = 9.923 Å, c = 11.408 Å
Li ×4 at 0.0516 0.0984 0.1196; neighbours 5 O at 2.06–2.37 Å
Cr ×4 at 0.5980 0.0674 0.8640; neighbours 5 O at 2.03–2.39 Å
P ×4 at 0.8591 0.0935 0.6182; neighbours 4 O at 1.47–1.60 Å
P ×4 at 0.3504 0.1168 0.3858; neighbours 4 O at 1.47–1.61 Å
P ×4 at 0.0710 0.2380 0.8022; neighbours 4 O at 1.47–1.61 Å
O ×4 at 0.5644 0.0118 0.0352; neighbours 1 P at 1.47 Å, 1 Cr at 2.04 Å
O ×4 at 0.6365 0.0681 0.6870; neighbours 1 P at 1.49 Å, 1 Cr at 2.03 Å, 1 Li at 2.10 Å
O ×4 at 0.4412 0.0167 0.4693; neighbours 1 P at 1.47 Å, 1 Li at 2.06 Å
O ×4 at 0.0747 0.1169 0.7082; neighbours 2 P at 1.60 Å
O ×4 at 0.1183 0.0919 0.3246; neighbours 1 P at 1.49 Å, 1 Cr at 2.04 Å, 1 Li at 2.37 Å
O ×4 at 0.8410 0.2288 0.8692; neighbours 1 P at 1.50 Å, 1 Cr at 2.10 Å, 1 Li at 2.36 Å
O ×4 at 0.3064 0.2439 0.8602; neighbours 1 P at 1.47 Å, 1 Li at 2.09 Å, 1 Cr at 2.39 Å
O ×4 at 0.5522 0.1378 0.2871; neighbours 2 P at 1.60 Å
O ×4 at 0.8437 0.2362 0.5545; neighbours 2 P at 1.59–1.61 Å
Volume 158.3 Å³ per formula unit, formation energy -779 kcal/mol

---

MgMn6Sn6
Space group P6/mmm (No. 191), 13 atoms in the conventional cell
Cell: a = 5.471 Å, c = 8.983 Å
Mg ×1 at 0.0000 0.0000 0.0000; neighbours 8 Sn at 2.94–3.16 Å, 12 Mn at 3.54 Å
Mn ×6 at 0.0000 0.5000 0.2493; neighbours 4 Mn at 2.74 Å, 6 Sn at 2.74–2.82 Å, 2 Mg at 3.54 Å
Sn ×2 at 0.0000 0.0000 0.3268; neighbours 6 Mn at 2.82 Å, 1 Mg at 2.94 Å, 1 Sn at 3.11 Å
Sn ×2 at 0.6667 0.3333 0.0000; neighbours 6 Mn at 2.74 Å, 3 Sn at 3.16 Å, 3 Mg at 3.16 Å
Sn ×2 at 0.6667 0.3333 0.5000; neighbours 6 Mn at 2.75 Å, 3 Sn at 3.16 Å
Volume 232.9 Å³ per formula unit, formation energy -27 kcal/mol

---

SrMgLaTaO6
Space group Pc (No. 7), 20 atoms in the conventional cell
Cell: a = 5.607 Å, b = 5.645 Å, c = 9.711 Å, β = 125.29 °
Sr ×2 at 0.2548 0.2753 0.2503; neighbours 12 O at 2.49–3.25 Å
La ×2 at 0.7438 0.2122 0.7520; neighbours 12 O at 2.41–3.39 Å
Mg ×2 at 0.9997 0.2526 0.5005; neighbours 6 O at 2.07–2.09 Å
Ta ×2 at 0.5004 0.7460 0.5006; neighbours 6 O at 1.97–1.99 Å
O ×2 at 0.1744 0.7354 0.2558; neighbours 1 Ta at 1.99 Å, 1 Mg at 2.08 Å, 2 La at 2.41–3.23 Å, 2 Sr at 2.64–3.09 Å
O ×2 at 0.8075 0.7689 0.7441; neighbours 1 Ta at 1.97 Å, 1 Mg at 2.07 Å, 2 Sr at 2.49–3.14 Å, 2 La at 2.54–3.17 Å
O ×2 at 0.2618 0.9651 0.5337; neighbours 1 Ta at 1.98 Å, 1 Mg at 2.09 Å, 2 Sr at 2.52–3.24 Å, 2 La at 2.67–2.78 Å
O ×2 at 0.7409 0.5428 0.4592; neighbours 1 Ta at 1.98 Å, 1 Mg at 2.07 Å, 2 La at 2.45–3.39 Å, 2 Sr at 2.73–2.82 Å
O ×2 at 0.3376 0.4653 0.5412; neighbours 1 Ta at 1.98 Å, 1 Mg at 2.08 Å, 2 La at 2.46–3.39 Å, 2 Sr at 2.75–2.80 Å
O ×2 at 0.6792 0.0203 0.4625; neighbours 1 Ta at 1.99 Å, 1 Mg at 2.08 Å, 2 Sr at 2.51–3.25 Å, 2 La at 2.62–2.83 Å
Volume 125.4 Å³ per formula unit, formation energy -798 kcal/mol